M2US5, M = Ce, Pr, Nd, Sm and Gd, space group Pnma (No. 62) (calculated, ±0.9 kcal/mol per atom)

| compound | a (Å) | b (Å) | c (Å) | volume per formula unit (Å³) | M–S distance (Å) | formation energy (kcal/mol) |
| --- | --- | --- | --- | --- | --- | --- |
| Ce2US5 | 11.826 | 8.150 | 7.458 | 179.7 | 2.90 | -420 |
| Pr2US5 | 11.784 | 8.107 | 7.434 | 177.6 | 2.88 | -415 |
| Nd2US5 | 11.760 | 8.069 | 7.415 | 175.9 | 2.86 | -413 |
| Sm2US5 | 11.717 | 8.002 | 7.387 | 173.2 | 2.83 | -408 |
| Gd2US5 | 11.706 | 7.932 | 7.363 | 170.9 | 2.80 | -404 |


X2USe5, X = Ce, Pr, Nd, Sm and Gd, space group Pnma (No. 62)

compound,a (Å),b (Å),c (Å),volume per formula unit (Å³),formation energy from the elements (kcal/mol)
Ce2USe5,12.355,8.455,7.800,203.7,-377
Pr2USe5,12.303,8.412,7.774,201.1,-371
Nd2USe5,12.285,8.374,7.756,199.5,-369
Sm2USe5,12.240,8.315,7.731,196.7,-363
Gd2USe5,12.247,8.242,7.709,194.5,-357


A2W3O12, A = La, Ce, Pr, Nd, Pm, Sm, Eu, Gd, Tb and Dy, space group C2/c (No. 15) (±0.7 kcal/mol per atom)

| compound | a (Å) | b (Å) | c (Å) | β (°) | formation energy (kcal/mol) |
| --- | --- | --- | --- | --- | --- |
| La2W3O12 | 7.862 | 11.775 | 11.647 | 109.5 | -1099 |
| Ce2W3O12 | 7.805 | 11.658 | 11.582 | 109.6 | -1097 |
| Pr2W3O12 | 7.767 | 11.591 | 11.532 | 109.6 | -1090 |
| Nd2W3O12 | 7.734 | 11.530 | 11.485 | 109.5 | -1092 |
| Pm2W3O12 | 7.707 | 11.480 | 11.445 | 109.4 | -1096 |
| Sm2W3O12 | 7.681 | 11.438 | 11.412 | 109.4 | -1091 |
| Eu2W3O12 | 7.658 | 11.402 | 11.386 | 109.4 | -1049 |
| Gd2W3O12 | 7.635 | 11.357 | 11.341 | 109.3 | -1093 |
| Tb2W3O12 | 7.603 | 11.304 | 11.296 | 109.3 | -1095 |
| Dy2W3O12 | 7.582 | 11.282 | 11.257 | 109.3 | -1098 |


Z2WO6, Z = La, Ce, Pr, Nd, Sm and Eu, space group C2/c (No. 15) (±0.03 eV per atom)

- La2WO6: a 16.838 Å, b 11.556 Å, c 5.617 Å, β 107.6 °, Z–O distance 2.31 Å, formation energy from the elements -29.28 eV per formula unit
- Ce2WO6: a 16.681 Å, b 11.412 Å, c 5.551 Å, β 107.5 °, Z–O distance 2.28 Å, formation energy from the elements -29.37 eV per formula unit
- Pr2WO6: a 16.623 Å, b 11.353 Å, c 5.520 Å, β 107.5 °, Z–O distance 2.26 Å, formation energy from the elements -29.18 eV per formula unit
- Nd2WO6: a 16.540 Å, b 11.289 Å, c 5.489 Å, β 107.5 °, Z–O distance 2.25 Å, formation energy from the elements -29.23 eV per formula unit
- Sm2WO6: a 16.417 Å, b 11.180 Å, c 5.436 Å, β 107.5 °, Z–O distance 2.22 Å, formation energy from the elements -29.22 eV per formula unit
- Eu2WO6: a 16.390 Å, b 11.142 Å, c 5.417 Å, β 107.6 °, Z–O distance 2.21 Å, formation energy from the elements -27.50 eV per formula unit


T2Zn17, T = La, Ce, Pr, Nd, Sm, Gd, Tb, Dy, Ho, Er, Tm and Lu, space group R-3m (No. 166) (±5 kJ/mol per atom)

| compound | a (Å) | c (Å) | volume per formula unit (Å³) | formation energy (kJ/mol) |
| --- | --- | --- | --- | --- |
| La2Zn17 | 9.072 | 13.281 | 315.5 | -514 |
| Ce2Zn17 | 9.021 | 13.222 | 310.6 | -513 |
| Pr2Zn17 | 9.006 | 13.197 | 309.0 | -511 |
| Nd2Zn17 | 8.989 | 13.175 | 307.3 | -503 |
| Sm2Zn17 | 8.963 | 13.140 | 304.8 | -486 |
| Gd2Zn17 | 8.943 | 13.103 | 302.5 | -469 |
| Tb2Zn17 | 8.927 | 13.086 | 301.0 | -462 |
| Dy2Zn17 | 8.915 | 13.074 | 300.0 | -456 |
| Ho2Zn17 | 8.905 | 13.065 | 299.1 | -447 |
| Er2Zn17 | 8.895 | 13.051 | 298.1 | -432 |
| Tm2Zn17 | 8.889 | 13.047 | 297.6 | -418 |
| Lu2Zn17 | 8.869 | 13.021 | 295.6 | -376 |


Q2Zn17, Q = Ce, Pr, Nd, Sm, Tb, Dy, Ho, Er, Tm and Lu, space group P6_3/mmc (No. 194) (±0.05 eV per atom)

compound  a (Å)  c (Å)  Q–Zn distance (Å)  formation energy from the elements (eV per formula unit)
Ce2Zn17   9.022  8.820  3.11               -5.30
Pr2Zn17   9.006  8.806  3.10               -5.28
Nd2Zn17   8.989  8.790  3.10               -5.20
Sm2Zn17   8.963  8.763  3.08               -5.03
Tb2Zn17   8.927  8.725  3.06               -4.78
Dy2Zn17   8.916  8.717  3.06               -4.72
Ho2Zn17   8.907  8.707  3.05               -4.63
Er2Zn17   8.897  8.697  3.05               -4.48
Tm2Zn17   8.891  8.695  3.04               -4.33
Lu2Zn17   8.873  8.679  3.04               -3.89